# Crystal structures of Dy5Au2Bi (calculated, ±1.2 kcal/mol)

a) Cc, 213.0 Å³ per formula unit, relative energy 43.1 kcal/mol
   Dy: 3 Au at 3.05–3.37 Å, 2 Bi at 3.20–3.24 Å, 10 Dy at 3.42–4.48 Å
   Dy: 1 Au at 3.08 Å, 2 Bi at 3.14 Å, 10 Dy at 3.19–4.05 Å
   Dy: 3 Au at 2.88–3.99 Å, 2 Bi at 3.12–3.15 Å, 11 Dy at 3.19–4.48 Å
   Dy: 4 Au at 2.89–4.09 Å, 9 Dy at 3.25–3.91 Å, 2 Bi at 3.28 Å
   Dy: 4 Au at 2.88–3.28 Å, 10 Dy at 3.24–4.49 Å, 1 Bi at 3.69 Å
   Bi: 9 Dy at 3.12–3.69 Å
   Au: 2 Au at 2.81–3.02 Å, 8 Dy at 2.90–4.09 Å
   Au: 2 Au at 2.81–3.02 Å, 7 Dy at 2.88–3.99 Å
b) I4/mcm, 208.0 Å³ per formula unit, relative energy 0.0 kcal/mol
   Dy: 4 Au at 3.08 Å, 2 Bi at 3.30 Å, 8 Dy at 3.54 Å
   Dy: 3 Au at 2.99 Å, 2 Bi at 3.32 Å, 11 Dy at 3.49–4.24 Å
   Bi: 10 Dy at 3.30 Å
   Au: 8 Dy at 2.99–3.08 Å, 1 Au at 3.08 Å